Crystal structures (calculated, from a machine-learned potential, ±5 kJ/mol per atom)

Ba2FeV2HO9
Space group P2_1/m (No. 11), 30 atoms in the conventional cell
Cell: a = 7.852 Å, b = 6.123 Å, c = 9.157 Å, β = 113.36 °
Ba ×2 at 0.1805 0.7500 0.0912; neighbours 11 O at 2.69–3.14 Å
Ba ×2 at 0.7614 0.7500 0.2546; neighbours 12 O at 2.69–3.58 Å
V ×2 at 0.4523 0.2500 0.1649; neighbours 4 O at 1.67–1.76 Å
V ×2 at 0.9381 0.7500 0.6739; neighbours 4 O at 1.68–1.82 Å
Fe ×2 at 0.5000 0.0000 0.5000; neighbours 6 O at 1.99–2.06 Å
H ×2 at 0.2278 0.7500 0.4761; neighbours 1 O at 0.98 Å
O ×4 at 0.4957 0.0117 0.2810; neighbours 1 V at 1.76 Å, 1 Fe at 1.99 Å, 2 Ba at 2.72–2.88 Å
O ×4 at 0.0013 0.9705 0.7942; neighbours 1 V at 1.69 Å, 3 Ba at 2.69–2.86 Å
O ×2 at 0.6904 0.7500 0.5486; neighbours 1 V at 1.82 Å, 2 Fe at 2.06 Å, 1 Ba at 2.96 Å
O ×2 at 0.2276 0.2500 0.0422; neighbours 1 V at 1.67 Å, 4 Ba at 2.75–3.14 Å
O ×2 at 0.3212 0.7500 0.4298; neighbours 1 H at 0.98 Å, 2 Fe at 2.00 Å, 1 Ba at 2.85 Å
O ×2 at 0.5747 0.2500 0.0510; neighbours 1 V at 1.67 Å, 4 Ba at 2.72–3.58 Å
O ×2 at 0.0528 0.7500 0.5531; neighbours 1 V at 1.68 Å, 3 Ba at 2.78–3.54 Å
Volume 202.1 Å³ per formula unit, formation energy -3769 kJ/mol

Li5CoMn2O8
Space group P2/m (No. 10), 16 atoms in the conventional cell
Cell: a = 5.096 Å, b = 2.824 Å, c = 9.563 Å, β = 98.08 °
Li ×2 at 0.3143 0.5000 0.7947; neighbours 5 O at 1.92–2.30 Å
Li ×2 at 0.7742 0.0000 0.7749; neighbours 6 O at 1.90–2.26 Å
Li ×1 at 0.5000 0.0000 0.0000; neighbours 6 O at 2.04–2.08 Å
Mn ×1 at 0.0000 0.0000 0.5000; neighbours 6 O at 1.92–2.19 Å
Mn ×1 at 0.5000 0.5000 0.5000; neighbours 6 O at 1.91 Å
Co ×1 at 0.0000 0.5000 0.0000; neighbours 6 O at 1.85–1.93 Å
O ×2 at 0.8527 0.5000 0.6006; neighbours 3 Mn at 1.92 Å, 2 Li at 2.26 Å
O ×2 at 0.3277 0.5000 0.1117; neighbours 1 Co at 1.85 Å, 5 Li at 1.90–2.04 Å
O ×2 at 0.4014 0.0000 0.6164; neighbours 3 Mn at 1.91–2.19 Å, 3 Li at 2.26–2.30 Å
O ×2 at 0.8803 0.0000 0.1132; neighbours 4 Li at 1.93–2.08 Å, 2 Co at 1.93 Å
Volume 136.3 Å³ per formula unit, formation energy -2958 kJ/mol

ZnCu2SnS4
Space group I-42m (No. 121), 16 atoms in the conventional cell
Cell: a = 5.393 Å, c = 10.866 Å
Zn ×2 at 0.5000 0.5000 0.5000; neighbours 4 S at 2.35 Å
Cu ×4 at 0.5000 0.0000 0.2500; neighbours 4 S at 2.31 Å
Sn ×2 at 0.0000 0.0000 0.5000; neighbours 4 S at 2.41 Å
S ×8 at 0.7548 0.2452 0.1308; neighbours 2 Cu at 2.31 Å, 1 Zn at 2.35 Å, 1 Sn at 2.41 Å
Volume 158.0 Å³ per formula unit, formation energy -484 kJ/mol
Same arrangement of atoms: Cu2HgGeS4, Cu2CdSiTe4, Cu2FeSnSe4, MnCu2GeTe4

W2Si3O12
Space group Ia-3d (No. 230), 136 atoms in the conventional cell
Cell: a = 11.771 Å
Si ×24 at 0.7500 0.1250 0.0000; neighbours 4 O at 1.62 Å
W ×16 at 0.2500 0.7500 0.7500; neighbours 6 O at 1.90 Å
O ×96 at 0.3503 0.0409 0.5439; neighbours 1 Si at 1.62 Å, 1 W at 1.90 Å
Volume 203.9 Å³ per formula unit, formation energy -4157 kJ/mol
Same arrangement of atoms: Cr2Si3O12, Mo2Ge3O12, Mo2Si3O12, Ge3Te2O12

Ti2OsCu
Space group Fm-3m (No. 225), 16 atoms in the conventional cell
Cell: a = 6.144 Å
Ti ×8 at 0.2500 0.7500 0.7500; neighbours 4 Os at 2.66 Å, 4 Cu at 2.66 Å, 6 Ti at 3.07 Å
Cu ×4 at 0.0000 0.5000 0.0000; neighbours 8 Ti at 2.66 Å, 6 Os at 3.07 Å
Os ×4 at 0.5000 0.5000 0.0000; neighbours 8 Ti at 2.66 Å, 6 Cu at 3.07 Å
Volume 58.0 Å³ per formula unit, formation energy -130 kJ/mol
Same arrangement of atoms: Tm2IrPd, ZrRu2Al, Mg2AuHg, LiLu2Os

Mg14LaCo
Space group Amm2 (No. 38), 32 atoms in the conventional cell
Cell: a = 10.288 Å, b = 6.116 Å, c = 11.642 Å
La ×2 at 0.5000 0.0000 0.6893; neighbours 2 Co at 3.09 Å, 14 Mg at 3.22–3.98 Å
Mg ×2 at 0.0000 0.5000 0.6731; neighbours 12 Mg at 3.06–3.40 Å
Mg ×2 at 0.0000 0.0000 0.6664; neighbours 12 Mg at 3.06–3.34 Å
Mg ×4 at 0.5000 0.7374 0.4434; neighbours 1 Co at 2.80 Å, 8 Mg at 2.90–3.35 Å, 2 La at 3.28 Å
Mg ×4 at 0.0000 0.7551 0.4203; neighbours 10 Mg at 3.00–3.34 Å
Mg ×8 at 0.2490 0.7466 0.5770; neighbours 10 Mg at 3.02–3.51 Å, 1 Co at 3.11 Å, 1 La at 3.28 Å
Mg ×4 at 0.2928 0.0000 0.3090; neighbours 1 Co at 2.83 Å, 9 Mg at 3.09–3.51 Å, 2 La at 3.98 Å
Mg ×4 at 0.2334 0.5000 0.3341; neighbours 11 Mg at 3.03–3.37 Å, 1 La at 3.22 Å
Co ×2 at 0.5000 0.5000 0.6493; neighbours 8 Mg at 2.80–3.11 Å, 2 La at 3.09 Å
Volume 366.3 Å³ per formula unit, formation energy 92 kJ/mol

* * *

Crystal structure (±0.03 eV/atom)

Rb2MgCl4
Space group I4/mmm (No. 139), 14 atoms in the conventional cell
Cell: a = 4.936 Å, c = 16.025 Å
Rb ×4 at 0.5000 0.5000 0.8568; neighbours 9 Cl at 3.22–3.50 Å
Mg ×2 at 0.5000 0.5000 0.5000; neighbours 6 Cl at 2.47–2.50 Å
Cl ×4 at 0.5000 0.5000 0.6557; neighbours 1 Mg at 2.50 Å, 5 Rb at 3.22–3.50 Å
Cl ×4 at 0.0000 0.5000 0.0000; neighbours 2 Mg at 2.47 Å, 4 Rb at 3.37 Å
Volume 195.2 Å³ per formula unit, formation energy -2.292 eV/atom